## Crystal structures (calculated, ±3 kJ/mol per atom)

### Ag2Bi2S3Cl2
Space group P-1 (No. 2), 36 atoms in the conventional cell
Cell: a = 7.182 Å, b = 10.758 Å, c = 11.273 Å, α = 74.39 °, β = 89.81 °, γ = 87.03 °
Ag ×2 at 0.4814 0.7215 0.6967
Ag ×2 at 0.0251 0.3054 0.7962
Ag ×2 at 0.7443 0.5068 0.6443
Ag ×2 at 0.7390 0.4925 0.1465
Bi ×2 at 0.0637 0.8020 0.5098
Bi ×2 at 0.8852 0.7970 0.8446
Bi ×2 at 0.6184 0.2069 0.9863
Bi ×2 at 0.4387 0.1963 0.6574
S ×2 at 0.0084 0.3662 0.2824
S ×2 at 0.6270 0.3442 0.4845
S ×2 at 0.9013 0.3557 0.9840
S ×2 at 0.5956 0.6477 0.9130
S ×2 at 0.1340 0.3473 0.5813
S ×2 at 0.5088 0.3685 0.7770
Cl ×2 at 0.1913 0.8909 0.2328
Cl ×2 at 0.2978 0.0881 0.4255
Cl ×2 at 0.2619 0.1052 0.9353
Cl ×2 at 0.7698 0.0918 0.2667
Volume 209.4 Å³ per formula unit, formation energy -431 kJ/mol

### AgBi2Se3Cl
Space group P2_1/m (No. 11), 14 atoms in the conventional cell
Cell: a = 7.991 Å, b = 4.080 Å, c = 11.094 Å, β = 104.34 °
Ag ×2 at 0.9496 0.2500 0.0880
Bi ×2 at 0.1912 0.7500 0.4323
Bi ×2 at 0.4648 0.2500 0.1578
Se ×2 at 0.1995 0.7500 0.1636
Se ×2 at 0.0477 0.7500 0.6513
Se ×2 at 0.6905 0.7500 0.0891
Cl ×2 at 0.5947 0.7500 0.3995
Volume 175.2 Å³ per formula unit, formation energy -295 kJ/mol

### AgCr2BiO8
Space group I-4 (No. 82), 24 atoms in the conventional cell
Cell: a = 5.054 Å, c = 11.647 Å
Cr ×2 at 0.0000 0.0000 0.5000
Cr ×2 at 0.0000 0.5000 0.7500
Ag ×2 at 0.5000 0.5000 0.5000
Bi ×2 at 0.0000 0.5000 0.2500
O ×8 at 0.8766 0.2411 0.4191
O ×8 at 0.6300 0.7538 0.3259
Volume 148.8 Å³ per formula unit, formation energy -1607 kJ/mol
Same arrangement of atoms: NaBiW2O8, NaEuMo2O8, NaYMo2O8, LiCeMo2O8

### Cs2AgBiF6
Space group Fm-3m (No. 225), 40 atoms in the conventional cell
Cell: a = 9.295 Å
Cs ×8 at 0.7500 0.2500 0.7500
Ag ×4 at 0.0000 0.0000 0.0000
Bi ×4 at 0.0000 0.0000 0.5000
F ×24 at 0.7406 0.0000 0.0000
Volume 200.7 Å³ per formula unit, formation energy -2298 kJ/mol
Same arrangement of atoms: Ba2RhNbO6, Rb2LiSbI6, Rb2CuNdCl6, Eu2VWO6

### CsAg2BiS3
Space group P2_1/c (No. 14), 28 atoms in the conventional cell
Cell: a = 13.299 Å, b = 8.069 Å, c = 6.873 Å, β = 99.62 °
Cs ×4 at 0.1768 0.3833 0.3153
Ag ×4 at 0.0839 0.7475 0.0285
Ag ×4 at 0.2649 0.8620 0.3486
Bi ×4 at 0.5017 0.6331 0.2432
S ×4 at 0.0861 0.9563 0.2763
S ×4 at 0.3745 0.8595 0.0488
S ×4 at 0.3784 0.3708 0.0423
Volume 181.8 Å³ per formula unit, formation energy -360 kJ/mol

### AgCu6PbBi12S22
Space group P2_1/m (No. 11), 84 atoms in the conventional cell
Cell: a = 17.527 Å, b = 3.943 Å, c = 28.320 Å, β = 105.12 °
Cu ×2 at 0.1294 0.7500 0.1954
Cu ×2 at 0.3415 0.7500 0.9926
Cu ×2 at 0.1596 0.7500 0.0074
Cu ×2 at 0.2323 0.2500 0.7549
Cu ×2 at 0.3102 0.7500 0.5660
Cu ×2 at 0.6301 0.2500 0.1950
Ag ×2 at 0.5898 0.2500 0.4963
Bi ×2 at 0.1016 0.7500 0.6357
Bi ×2 at 0.1033 0.2500 0.5021
Bi ×2 at 0.2728 0.2500 0.1191
Bi ×2 at 0.4756 0.7500 0.3744
Bi ×2 at 0.7689 0.7500 0.1190
Bi ×2 at 0.1144 0.7500 0.3178
Bi ×2 at 0.7215 0.7500 0.5836
Bi ×2 at 0.4601 0.7500 0.2180
Bi ×2 at 0.7071 0.7500 0.7284
Bi ×2 at 0.9444 0.2500 0.2168
Bi ×2 at 0.4834 0.2500 0.9292
Bi ×2 at 0.0160 0.2500 0.0707
Pb ×2 at 0.3482 0.7500 0.6799
S ×2 at 0.2066 0.7500 0.7923
S ×2 at 0.4587 0.2500 0.4399
S ×2 at 0.9241 0.7500 0.1468
S ×2 at 0.6318 0.7500 0.3976
S ×2 at 0.8229 0.2500 0.4345
S ×2 at 0.0880 0.2500 0.0018
S ×2 at 0.8814 0.7500 0.6159
S ×2 at 0.7841 0.2500 0.0599
S ×2 at 0.8688 0.7500 0.7605
S ×2 at 0.2957 0.7500 0.3445
S ×2 at 0.8864 0.2500 0.8856
S ×2 at 0.0046 0.2500 0.5562
S ×2 at 0.2933 0.7500 0.2043
S ×2 at 0.3776 0.2500 0.7644
S ×2 at 0.7349 0.2500 0.5208
S ×2 at 0.2065 0.2500 0.6713
S ×2 at 0.9620 0.7500 0.2938
S ×2 at 0.4303 0.2500 0.1475
S ×2 at 0.4756 0.2500 0.2973
S ×2 at 0.3850 0.7500 0.8861
S ×2 at 0.7140 0.2500 0.9401
S ×2 at 0.5870 0.7500 0.0012
Volume 944.8 Å³ per formula unit, formation energy -1207 kJ/mol

### Ag2Cu3Pb3Bi7S16
Space group P2_1/m (No. 11), 62 atoms in the conventional cell
Cell: a = 12.634 Å, b = 4.002 Å, c = 28.740 Å, β = 102.58 °
Cu ×2 at 0.2230 0.7500 0.7628
Cu ×2 at 0.5300 0.7500 0.2584
Cu ×2 at 0.7392 0.7500 0.7629
Ag ×2 at 0.3892 0.7500 0.4502
Ag ×2 at 0.5635 0.7500 0.9481
Bi ×2 at 0.0094 0.7500 0.1924
Bi ×2 at 0.0535 0.7500 0.4438
Bi ×2 at 0.2389 0.7500 0.9543
Bi ×2 at 0.5229 0.7500 0.6477
Bi ×2 at 0.6355 0.7500 0.1443
Bi ×2 at 0.7156 0.7500 0.4529
Bi ×2 at 0.8982 0.7500 0.9441
Pb ×2 at 0.1898 0.7500 0.6590
Pb ×2 at 0.3228 0.7500 0.1613
Pb ×2 at 0.8636 0.7500 0.6732
S ×2 at 0.0407 0.7500 0.7530
S ×2 at 0.1222 0.7500 0.5583
S ×2 at 0.1869 0.7500 0.2559
S ×2 at 0.2094 0.7500 0.8605
S ×2 at 0.2546 0.7500 0.0612
S ×2 at 0.3421 0.7500 0.3635
S ×2 at 0.4253 0.7500 0.5375
S ×2 at 0.5234 0.7500 0.8614
S ×2 at 0.5556 0.7500 0.7401
S ×2 at 0.6101 0.7500 0.0354
S ×2 at 0.6559 0.7500 0.3561
S ×2 at 0.6925 0.7500 0.2372
S ×2 at 0.8022 0.7500 0.5574
S ×2 at 0.8528 0.7500 0.8458
S ×2 at 0.9318 0.7500 0.0480
S ×2 at 0.9910 0.7500 0.3516
Volume 709.2 Å³ per formula unit, formation energy -993 kJ/mol

### AgCu2PbBiS4
Space group Pnma (No. 62), 36 atoms in the conventional cell
Cell: a = 12.774 Å, b = 4.074 Å, c = 14.616 Å
Cu ×4 at 0.4426 0.2500 0.1258
Cu ×4 at 0.9305 0.2500 0.6397
Ag ×4 at 0.1825 0.2500 0.5728
Bi ×4 at 0.0724 0.2500 0.1023
Pb ×4 at 0.2055 0.2500 0.8297
S ×4 at 0.2846 0.2500 0.1835
S ×4 at 0.9874 0.2500 0.7873
S ×4 at 0.1071 0.2500 0.4176
S ×4 at 0.3735 0.2500 0.4626
Volume 190.2 Å³ per formula unit, formation energy -262 kJ/mol